Crystal structure (computed, ±0.03 eV per atom)

Cs2SnS14
Space group P2_1/c (No. 14), 68 atoms in the conventional cell
Cell: a = 6.875 Å, b = 18.353 Å, c = 15.249 Å, β = 107.59 °
Cs ×4 at 0.0614 0.8017 0.9751; neighbours 16 S at 3.49–4.52 Å
Cs ×4 at 0.7100 0.9513 0.3338; neighbours 14 S at 3.52–4.28 Å
Sn ×4 at 0.6303 0.8246 0.6700; neighbours 6 S at 2.56–2.58 Å
S ×4 at 0.5654 0.8153 0.8261; neighbours 1 S at 2.05 Å, 1 Sn at 2.56 Å, 1 Cs at 3.49 Å
S ×4 at 0.4456 0.9096 0.8598; neighbours 2 S at 2.05–2.07 Å, 3 Cs at 3.80–4.52 Å
S ×4 at 0.6839 0.9679 0.9468; neighbours 2 S at 2.06 Å, 1 Cs at 3.94 Å
S ×4 at 0.7838 0.0384 0.8644; neighbours 2 S at 2.06 Å, 2 Cs at 3.76–3.81 Å
S ×4 at 0.9634 0.9748 0.8080; neighbours 2 S at 2.05–2.07 Å, 2 Cs at 3.81–4.00 Å
S ×4 at 0.7883 0.9518 0.6766; neighbours 1 S at 2.05 Å, 1 Sn at 2.56 Å, 2 Cs at 3.82–3.93 Å
S ×4 at 0.2579 0.8645 0.5983; neighbours 1 S at 2.06 Å, 1 Sn at 2.57 Å, 2 Cs at 3.52–3.62 Å
S ×4 at 0.2759 0.9154 0.4802; neighbours 2 S at 2.06 Å, 4 Cs at 3.72–4.28 Å
S ×4 at 0.4003 0.8337 0.4204; neighbours 2 S at 2.06 Å, 2 Cs at 3.55–3.67 Å
S ×4 at 0.6911 0.8269 0.5111; neighbours 1 S at 2.06 Å, 1 Sn at 2.58 Å, 2 Cs at 3.57–3.63 Å
S ×4 at 0.5150 0.6914 0.6629; neighbours 1 S at 2.05 Å, 1 Sn at 2.56 Å, 2 Cs at 3.54–3.65 Å
S ×4 at 0.7523 0.6426 0.6301; neighbours 2 S at 2.05 Å, 2 Cs at 3.64–3.77 Å
S ×4 at 0.9980 0.6720 0.7407; neighbours 2 S at 2.07 Å, 3 Cs at 3.57–4.23 Å
S ×4 at 0.0070 0.7840 0.7291; neighbours 1 S at 2.07 Å, 1 Sn at 2.58 Å, 2 Cs at 3.67–4.30 Å
Volume 458.5 Å³ per formula unit, formation energy -7.23 eV per formula unit

---

Polymorphs of Cs8MgSn8O12 (±4 kcal/mol)

a) Pm, 820.7 Å³ per formula unit, energy above the lowest 5.1 kcal/mol; a = 8.718 Å, b = 6.075 Å, c = 15.760 Å, β = 100.5 °
   Cs: 3 to 7 O at 2.93–4.00 Å
   Sn: 3 O at 2.04–2.07 Å
   O: 2 Sn at 2.04–2.07 Å, 3 to 4 Cs at 2.93–4.00 Å

b) P-1, 787.0 Å³ per formula unit, energy above the lowest 0.0 kcal/mol; a = 6.080 Å, b = 8.653 Å, c = 15.311 Å, α = 85.5 °, β = 78.6 °, γ = 90.0 °
   Cs: 3 to 7 O at 2.94–3.86 Å
   Sn: 3 O at 2.03–2.08 Å
   O: 2 Sn at 2.03–2.08 Å, 3 to 4 Cs at 2.94–3.86 Å

c) P1, 771.0 Å³ per formula unit, energy above the lowest 2.4 kcal/mol; a = 6.112 Å, b = 9.073 Å, c = 13.976 Å, α = 85.5 °, β = 86.6 °, γ = 88.4 °
   Cs: 2 to 7 O at 2.93–3.83 Å
   Mg: 1 O at 1.95 Å
   Sn: 3 O at 2.02–2.13 Å
   O: 0 to 1 Mg at 1.95 Å, 2 Sn at 2.02–2.13 Å, 2 to 4 Cs at 2.93–3.83 Å

---

Polymorphs of CsMg6Sn (±1.2 kcal/mol)

a) Amm2, 222.9 Å³ per formula unit, relative energy 21.5 kcal/mol; a = 5.231 Å, b = 7.676 Å, c = 11.101 Å
   Cs (0.000, 0.500, 0.892): 12 Mg at 3.35–3.75 Å, 3 Sn at 3.98–4.50 Å, 2 Cs at 5.23 Å
   Mg (0.000, 0.200, 0.112): 5 Mg at 3.07–3.49 Å, 1 Sn at 3.09 Å, 2 Cs at 3.35–3.47 Å
   Mg (0.500, 0.197, 0.899): 4 Mg at 3.03–3.50 Å, 2 Sn at 3.22 Å, 2 Cs at 3.50 Å
   Mg (0.500, 0.500, 0.134): 2 Sn at 3.18 Å, 8 Mg at 3.30–3.50 Å, 2 Cs at 3.75 Å
   Mg (0.500, 0.500, 0.657): 6 Mg at 3.07–3.24 Å, 2 Cs at 3.69 Å
   Sn (0.000, 0.500, 0.297): 8 Mg at 3.09–3.22 Å, 3 Cs at 3.98–4.50 Å

b) P1, 223.5 Å³ per formula unit, relative energy 0.0 kcal/mol; a = 3.276 Å, b = 8.078 Å, c = 9.344 Å, α = 115.3 °, β = 90.1 °, γ = 90.2 °
   Cs (0.499, 0.313, 0.507): 2 Cs at 3.28 Å, 11 Mg at 3.61–4.51 Å, 2 Sn at 3.82 Å
   Mg (0.997, 0.569, 0.926): 9 Mg at 3.05–3.28 Å, 2 Cs at 3.91–3.93 Å
   Mg (0.003, 0.154, 0.811): 1 Sn at 2.98 Å, 8 Mg at 3.05–3.49 Å, 2 Cs at 3.93 Å
   Mg (0.002, 0.781, 0.480): 9 Mg at 3.18–3.50 Å, 4 Cs at 4.22–4.51 Å
   Mg (0.501, 0.843, 0.215): 2 Sn at 3.07 Å, 7 Mg at 3.07–3.28 Å, 1 Cs at 3.61 Å
   Mg (0.501, 0.439, 0.158): 9 Mg at 3.07–3.50 Å, 2 Sn at 3.14 Å, 1 Cs at 3.81 Å
   Mg (0.498, 0.817, 0.803): 2 Sn at 3.13 Å, 8 Mg at 3.15–3.35 Å, 1 Cs at 3.82 Å
   Sn (0.999, 0.084, 0.099): 7 Mg at 2.98–3.15 Å, 2 Sn at 3.28 Å, 2 Cs at 3.82 Å

---

Crystal structures (±0.05 eV per atom)

CsSnF3
Space group P2_1/c (No. 14), 20 atoms in the conventional cell
Cell: a = 4.769 Å, b = 6.425 Å, c = 14.845 Å, β = 107.74 °
Cs ×4 at 0.3774 0.4797 0.6423
Sn ×4 at 0.8621 0.5185 0.1148
F ×4 at 0.0280 0.6831 0.2362
F ×4 at 0.4611 0.5489 0.1405
F ×4 at 0.7900 0.8019 0.0507
Volume 108.3 Å³ per formula unit, formation energy -13.42 eV per formula unit

Sm4PdCd
Space group F-43m (No. 216), 96 atoms in the conventional cell
Cell: a = 13.797 Å
Sm ×16 at 0.1037 0.6037 0.6037
Sm ×24 at 0.9412 0.7500 0.7500
Sm ×24 at 0.3157 0.5000 0.5000
Cd ×16 at 0.3297 0.8297 0.8297
Pd ×16 at 0.8944 0.8944 0.8944
Volume 164.2 Å³ per formula unit, formation energy -2.58 eV per formula unit

W6Ni6C
Space group Fd-3m (No. 227), 104 atoms in the conventional cell, origin choice 2
Cell: a = 10.845 Å
Ni ×32 at 0.9585 0.9585 0.2915
Ni ×16 at 0.7500 0.7500 0.5000
W ×48 at 0.6250 0.6250 0.9267
C ×8 at 0.6250 0.6250 0.1250
Volume 159.5 Å³ per formula unit, formation energy -1.11 eV per formula unit

KAl2H2Si4O12
Space group C2/c (No. 15), 84 atoms in the conventional cell
Cell: a = 5.134 Å, b = 8.916 Å, c = 26.655 Å, β = 90.43 °
K ×4 at 0.0000 0.7831 0.7500
Al ×8 at 0.0003 0.1659 0.5001
Si ×8 at 0.3340 0.8184 0.8996
Si ×8 at 0.1520 0.9905 0.6006
H ×8 at 0.3931 0.1056 0.9478
O ×8 at 0.9391 0.8784 0.6240
O ×8 at 0.3088 0.1901 0.9629
O ×8 at 0.1090 0.1556 0.6237
O ×8 at 0.3052 0.8044 0.9602
O ×8 at 0.1122 0.9986 0.5400
O ×8 at 0.5581 0.9373 0.8860
Volume 305.1 Å³ per formula unit, formation energy -58.90 eV per formula unit

Mn5Ni8Sn3
Space group R-3m (No. 166), 48 atoms in the conventional cell
Cell: a = 4.232 Å, c = 41.621 Å
Mn ×6 at 0.0000 0.0000 0.8754
Mn ×6 at 0.6667 0.3333 0.9597
Mn ×3 at 0.0000 0.0000 0.0000
Ni ×6 at 0.3333 0.6667 0.8544
Ni ×6 at 0.0000 0.0000 0.9392
Ni ×6 at 0.0000 0.0000 0.6863
Ni ×6 at 0.6667 0.3333 0.7705
Sn ×6 at 0.0000 0.0000 0.7492
Sn ×3 at 0.6667 0.3333 0.8333
Volume 215.2 Å³ per formula unit, formation energy -4.30 eV per formula unit

SrFe2AsP
Space group I4mm (No. 107), 10 atoms in the conventional cell
Cell: a = 3.870 Å, c = 11.591 Å
Sr ×2 at 0.5000 0.5000 0.4973
Fe ×4 at 0.5000 0.0000 0.2558
As ×2 at 0.5000 0.5000 0.1423
P ×2 at 0.0000 0.0000 0.3487
Volume 86.8 Å³ per formula unit, formation energy -3.46 eV per formula unit

---

Polymorphs of CsSr3 (±7 meV/atom)

1) I4/mmm, 247.7 Å³ per formula unit, energy above the lowest 0 meV/atom; a = 6.333 Å, c = 12.354 Å
   Cs (0.000, 0.000, 0.000): 12 Sr at 4.42–4.48 Å
   Sr (0.000, 0.500, 0.250): 8 Sr at 4.42–4.48 Å, 4 Cs at 4.42 Å
   Sr (0.500, 0.500, 0.000): 8 Sr at 4.42 Å, 4 Cs at 4.48 Å

2) Fm-3m, 249.8 Å³ per formula unit, energy above the lowest 5 meV/atom; a = 9.997 Å
   Cs (0.000, 0.000, 0.000): 14 Sr at 4.33–5.00 Å
   Sr (0.250, 0.750, 0.750): 4 Sr at 4.33 Å, 4 Cs at 4.33 Å
   Sr (0.500, 0.000, 0.000): 8 Sr at 4.33 Å, 6 Cs at 5.00 Å

3) Pm-3m, 250.4 Å³ per formula unit, energy above the lowest 9 meV/atom; a = 6.303 Å
   Cs (0.500, 0.500, 0.500): 12 Sr at 4.46 Å
   Sr (0.500, 0.000, 0.000): 4 Cs at 4.46 Å, 8 Sr at 4.46 Å

---

Polymorphs of CsSrMg14 (±10 kJ/mol)

a) Amm2, 424.3 Å³ per formula unit, energy above the lowest 0.0 kJ/mol; a = 10.976 Å, b = 6.731 Å, c = 11.485 Å
   Cs: 12 Mg at 3.32–4.19 Å, 2 Sr at 3.37 Å
   Sr: 12 Mg at 3.31–4.07 Å, 2 Cs at 3.37 Å
   Mg: 6 to 12 Mg at 3.06–3.47 Å, 0 to 2 Sr at 3.31–4.07 Å, 0 to 2 Cs at 3.32–4.19 Å

b) P-6m2, 436.9 Å³ per formula unit, energy above the lowest 22.4 kJ/mol; a = 6.879 Å, c = 10.663 Å
   Cs: 18 Mg at 3.44–4.78 Å, 2 Sr at 5.33 Å
   Sr: 12 Mg at 3.38–3.44 Å, 2 Cs at 5.33 Å
   Mg: 8 to 12 Mg at 3.14–3.44 Å, 0 to 3 Cs at 3.44–4.78 Å, 0 to 2 Sr at 3.38–3.44 Å

---

Polymorphs of CsSrMg6 (±1.2 kcal/mol)

1) Pm, 266.6 Å³ per formula unit, relative energy 2.2 kcal/mol
   Cs: 2 Cs at 3.61 Å, 10 Mg at 3.78–4.68 Å, 2 Sr at 4.30–4.70 Å
   Sr: 8 Mg at 3.54–3.75 Å, 2 Sr at 3.61 Å, 2 Cs at 4.30–4.70 Å
   Mg: 9 Mg at 3.16–3.36 Å, 1 Cs at 4.17 Å
   Mg: 7 Mg at 3.08–3.19 Å, 1 Cs at 3.78 Å
   Mg: 4 Mg at 2.97–3.16 Å, 2 Sr at 3.54 Å, 2 Cs at 3.94 Å
   Mg: 6 Mg at 2.97–3.36 Å, 2 Sr at 3.62 Å, 2 Cs at 4.68 Å
   Mg: 6 Mg at 3.00–3.28 Å, 2 Sr at 3.75 Å, 2 Cs at 4.35 Å
   Mg: 4 Mg at 3.08–3.21 Å, 2 Sr at 3.64 Å, 2 Cs at 4.12 Å

2) Pm, 260.5 Å³ per formula unit, relative energy 0.0 kcal/mol
   Cs: 11 Mg at 3.63–4.74 Å, 4 Sr at 3.90–4.17 Å, 4 Cs at 5.17–5.94 Å
   Sr: 8 Mg at 3.57–4.08 Å, 4 Cs at 3.90–4.17 Å
   Mg: 7 Mg at 3.02–3.27 Å, 2 Sr at 3.62 Å, 1 Cs at 3.86 Å
   Mg: 6 Mg at 3.02–3.36 Å, 2 Cs at 3.63–3.85 Å, 2 Sr at 4.08 Å
   Mg: 9 Mg at 3.15–3.36 Å, 2 Cs at 4.07–4.51 Å
   Mg: 7 Mg at 3.01–3.29 Å, 1 Sr at 3.72 Å, 2 Cs at 3.87 Å
   Mg: 7 Mg at 3.01–3.49 Å, 2 Sr at 3.57–3.75 Å, 2 Cs at 3.99 Å
   Mg: 10 Mg at 3.15–3.49 Å, 1 Sr at 3.92 Å, 2 Cs at 4.74 Å

---

Reaction energies between solids at 0 K

Cs2Te + CaCl2 = 2 CsCl + CaTe   -1.01 ± 0.18 eV
Cs2O + CaCl2 = 2 CsCl + CaO   -3.97 ± 0.1 eV
2 AgF + BaCl2 = 2 AgCl + BaF2   -2.03 ± 0.05 eV
2 BaO + ZrBr4 = 2 BaBr2 + ZrO2   -8.21 ± 0.15 eV

---

2 Cs2Te + HfO2 → 2 Cs2O + HfTe2   207 ± 6 kcal/mol
4 NdCl3 + 3 ZrO2 → 2 Nd2O3 + 3 ZrCl4   208 ± 10 kcal/mol
2 NaI + MgS → Na2S + MgI2   42 ± 3 kcal/mol
3 Cs2Te + Nd2Se3 → 3 Cs2Se + Nd2Te3   42 ± 10 kcal/mol
3 K2Se + La2S3 → 3 K2S + La2Se3   27 ± 10 kcal/mol
3 SrCl2 + Sc2Se3 → 3 SrSe + 2 ScCl3   44 ± 10 kcal/mol
3 K2Te + 2 AlBr3 → 6 KBr + Al2Te3   -136 ± 12 kcal/mol
2 Na2Se + HfBr4 → 4 NaBr + HfSe2   -101 ± 8 kcal/mol

---

Lowest-energy products of mixtures of solids, 0 K

5 Cs2Te + 2 ZrTe2 → 2 Cs5Te3 + Zr2Te3   -0.09 ± 0.6 eV
CdI2 + Fe: no products of lower energy found
TlBr3 + Pm → Tl + PmBr3   -6.16 ± 0.1 eV